IrTe6X3, X = Cl, Br and I, space group R-3c (No. 167) (computed, from a machine-learned potential, ±0.03 eV/atom)

| compound | a (Å) | c (Å) | X–Te distance (Å) | energy of formation (eV/atom) |
| --- | --- | --- | --- | --- |
| IrTe6Cl3 | 14.193 | 9.648 | 2.79 | -0.393 |
| IrTe6Br3 | 14.543 | 9.758 | 2.91 | -0.287 |
| IrTe6I3 | 15.181 | 9.937 | 3.07 | -0.180 |

---

Lowest-energy products of mixtures of solids, 0 K

IrTe2 + 4 Cs -> Ir + 2 Cs2Te
Formation energies (kJ/mol): IrTe2 -94.4; Cs 0.0; Ir 0.0; Cs2Te -354.6.
ΔE = 1×(0.0) + 2×(-354.6) − 1×(-94.4) − 4×(0.0) ≈ -615 ± 30 kJ/mol

AsCl3 + UCl6: no products of lower energy found

HoI3 + MgI2: no products of lower energy found

---

IrTe2 + 2 Rb2Te ⟶ Ir + 4 RbTe   -6 ± 30 kJ/mol
Nd2Se3 + 2 P2Se5 ⟶ 5 Se + 2 NdSe2 + 4 PSe   -63 ± 70 kJ/mol